Crystal structure (computed, machine-learned potential, ±0.7 kcal/mol per atom)

### PrNdO2
Space group R-3m (No. 166), 12 atoms in the conventional cell
Cell: a = 3.517 Å, c = 17.253 Å
Pr ×3 at 0.3333 0.6667 0.1667; neighbours 6 O at 2.51 Å
Nd ×3 at 0.6667 0.3333 0.3333; neighbours 6 O at 2.47 Å
O ×6 at 0.6667 0.3333 0.0813; neighbours 3 Nd at 2.47 Å, 3 Pr at 2.51 Å
Volume 61.6 Å³ per formula unit, formation energy -286 kcal/mol